## InGaM2 in R3m (No. 160): M = P, As and Sb (calculated, ±0.05 eV/atom)

compound  a (Å)  c (Å)   volume per formula unit (Å³)  M–Ga distance (Å)  formation energy from the elements (eV/atom)
InGaP2    3.997  19.640  90.6                          2.35               -0.385
InGaAs2   4.137  20.325  100.4                         2.44               -0.370
InGaSb2   4.442  21.798  124.2                         2.64               -0.184